# Crystal structures (calculated, ±0.05 eV/atom)

Pr13Zn58
Space group P6_3/mmc (No. 194), 142 atoms in the conventional cell
Cell: a = 14.481 Å, c = 13.997 Å
Pr ×2 at 0.0000 0.0000 0.5000
Pr ×6 at 0.5415 0.4585 0.2500
Pr ×6 at 0.8723 0.1277 0.2500
Pr ×12 at 0.2057 0.7943 0.4496
Zn ×2 at 0.0000 0.0000 0.2500
Zn ×2 at 0.3333 0.6667 0.7500
Zn ×4 at 0.3333 0.6667 0.4033
Zn ×6 at 0.5000 0.5000 0.5000
Zn ×6 at 0.2701 0.7299 0.2500
Zn ×12 at 0.2013 0.2013 0.5000
Zn ×12 at 0.0861 0.7187 0.2500
Zn ×12 at 0.0957 0.9043 0.3433
Zn ×12 at 0.5643 0.4357 0.8577
Zn ×12 at 0.6022 0.3978 0.4482
Zn ×12 at 0.2373 0.7627 0.8415
Zn ×24 at 0.3649 0.3304 0.3973
Volume 1270.9 Å³ per formula unit, formation energy -0.329 eV/atom
Same arrangement of atoms: Ce13Zn58

TlFeO2
Space group C2 (No. 5), 16 atoms in the conventional cell
Cell: a = 9.497 Å, b = 5.475 Å, c = 5.789 Å, β = 123.10 °
Tl ×4 at 0.6215 0.9987 0.8655
Fe ×4 at 0.3730 0.4998 0.6199
O ×2 at 0.0000 0.0024 0.0000
O ×2 at 0.5000 0.6522 0.5000
O ×4 at 0.3265 0.1729 0.5018
Volume 63.0 Å³ per formula unit, formation energy -1.280 eV/atom

Li4MnP6O18
Space group P1 (No. 1), 29 atoms in the conventional cell
Cell: a = 7.052 Å, b = 7.427 Å, c = 7.713 Å, α = 116.56 °, β = 106.96 °, γ = 98.07 °
Li ×1 at 0.3879 0.1437 0.5689
Li ×1 at 0.4999 0.4969 0.9996
Li ×1 at 0.6016 0.8466 0.4091
Li ×1 at 0.2296 0.9453 0.1005
Mn ×1 at 0.7988 0.0675 0.9217
P ×1 at 0.0090 0.2586 0.6797
P ×1 at 0.6873 0.2224 0.3362
P ×1 at 0.7750 0.5454 0.7508
P ×1 at 0.2205 0.4489 0.2518
P ×1 at 0.3089 0.7800 0.6684
P ×1 at 0.9960 0.7486 0.3167
O ×1 at 0.8627 0.1009 0.6901
O ×1 at 0.5242 0.0709 0.3360
O ×1 at 0.9132 0.2107 0.4424
O ×1 at 0.2317 0.2769 0.7439
O ×1 at 0.6166 0.4240 0.7821
O ×1 at 0.9859 0.4868 0.8064
O ×1 at 0.6714 0.2128 0.1368
O ×1 at 0.1409 0.2125 0.1360
O ×1 at 0.7073 0.4591 0.5031
O ×1 at 0.2860 0.5403 0.4998
O ×1 at 0.8387 0.7798 0.8642
O ×1 at 0.3241 0.7973 0.8690
O ×1 at 0.0155 0.5160 0.1919
O ×1 at 0.3873 0.5580 0.2194
O ×1 at 0.7716 0.7270 0.2515
O ×1 at 0.0879 0.7952 0.5548
O ×1 at 0.4787 0.9264 0.6658
O ×1 at 0.1418 0.9014 0.3033
Volume 327.9 Å³ per formula unit, formation energy -2.523 eV/atom